Relaxed crystal structures (computed, ±3 kJ/mol per atom)

Ca4YB3O10
Space group Cm (No. 8), 36 atoms in the conventional cell
Cell: a = 8.040 Å, b = 15.957 Å, c = 3.514 Å, β = 101.22 °
Ca ×4 at 0.5604 0.8879 0.2779; neighbours 6 O at 2.30–2.35 Å
Ca ×4 at 0.9403 0.8171 0.9510; neighbours 8 O at 2.33–2.96 Å
Y ×2 at 0.1981 0.0000 0.6004; neighbours 6 O at 2.21–2.37 Å
B ×2 at 0.3286 0.5000 0.9053; neighbours 3 O at 1.37 Å
B ×4 at 0.7531 0.6940 0.5239; neighbours 3 O at 1.37–1.39 Å
O ×4 at 0.6170 0.6409 0.5282; neighbours 1 B at 1.39 Å, 2 Ca at 2.34 Å, 1 Y at 2.34 Å
O ×2 at 0.3700 0.0000 0.1807; neighbours 2 Y at 2.21–2.23 Å, 2 Ca at 2.34 Å
O ×4 at 0.7424 0.9253 0.8577; neighbours 1 B at 1.37 Å, 3 Ca at 2.33–2.35 Å
O ×2 at 0.5037 0.5000 0.0012; neighbours 1 B at 1.38 Å, 2 Y at 2.30–2.37 Å, 2 Ca at 2.96 Å
O ×4 at 0.7313 0.7685 0.3255; neighbours 1 B at 1.37 Å, 4 Ca at 2.34–2.81 Å
O ×4 at 0.9120 0.6732 0.7215; neighbours 1 B at 1.37 Å, 3 Ca at 2.30–2.43 Å
Volume 221.1 Å³ per formula unit, formation energy -5811 kJ/mol

---

MgMn6O6F6
Space group P1 (No. 1), 19 atoms in the conventional cell
Cell: a = 2.990 Å, b = 5.166 Å, c = 14.221 Å, α = 81.89 °, β = 89.21 °, γ = 88.55 °
Mg ×1 at 0.9835 0.5936 0.9925; neighbours 3 F at 1.96–2.01 Å, 3 O at 2.01–2.07 Å
Mn ×1 at 0.0093 0.1048 0.0265; neighbours 3 O at 2.03–2.25 Å, 3 F at 2.05–2.45 Å
Mn ×1 at 0.9905 0.9849 0.6529; neighbours 2 O at 1.86–1.89 Å, 4 F at 1.92–2.16 Å
Mn ×1 at 0.9852 0.9520 0.3411; neighbours 2 O at 1.81–1.92 Å, 4 F at 1.96–2.12 Å
Mn ×1 at 0.5001 0.4882 0.8033; neighbours 4 O at 1.92–1.95 Å, 1 F at 2.20 Å
Mn ×1 at 0.4876 0.4650 0.4975; neighbours 4 O at 1.92–1.94 Å, 2 F at 2.34–2.42 Å
Mn ×1 at 0.4769 0.4520 0.1960; neighbours 3 O at 1.97–2.15 Å, 3 F at 2.13–2.36 Å
O ×1 at 0.4936 0.3519 0.0542; neighbours 3 Mn at 2.03–2.15 Å, 2 Mg at 2.05–2.07 Å
O ×1 at 0.9997 0.3723 0.8867; neighbours 3 Mn at 1.95–2.25 Å, 1 Mg at 2.01 Å
O ×1 at 0.9834 0.2259 0.2468; neighbours 3 Mn at 1.81–1.97 Å
O ×1 at 0.9901 0.2928 0.5676; neighbours 3 Mn at 1.86–1.94 Å
O ×1 at 0.9958 0.6725 0.7401; neighbours 3 Mn at 1.89–1.93 Å
O ×1 at 0.9844 0.6432 0.4332; neighbours 3 Mn at 1.92 Å
F ×1 at 0.5200 0.1417 0.7287; neighbours 3 Mn at 1.99–2.20 Å
F ×1 at 0.5007 0.1181 0.4076; neighbours 3 Mn at 1.96–2.34 Å
F ×1 at 0.9735 0.7499 0.1105; neighbours 1 Mg at 1.96 Å, 3 Mn at 2.05–2.36 Å
F ×1 at 0.4774 0.8446 0.9526; neighbours 2 Mg at 2.00 Å, 2 Mn at 2.27–2.45 Å
F ×1 at 0.4714 0.8302 0.5873; neighbours 3 Mn at 1.92–2.42 Å
F ×1 at 0.4684 0.7720 0.2752; neighbours 3 Mn at 1.99–2.13 Å
Volume 217.3 Å³ per formula unit, formation energy -4468 kJ/mol


Relaxed crystal structure (±0.03 eV/atom)

Li7Co3Mn2O12
Space group P1 (No. 1), 24 atoms in the conventional cell
Cell: a = 4.951 Å, b = 5.619 Å, c = 7.421 Å, α = 79.07 °, β = 77.79 °, γ = 73.36 °
Li ×1 at 0.5027 0.8237 0.1648; neighbours 6 O at 1.97–2.12 Å
Li ×1 at 0.4955 0.3482 0.1599; neighbours 6 O at 2.02–2.15 Å
Li ×1 at 0.5026 0.4983 0.4951; neighbours 6 O at 1.95–2.11 Å
Li ×1 at 0.4978 0.0063 0.4935; neighbours 6 O at 2.05–2.12 Å
Li ×1 at 0.4960 0.1761 0.8399; neighbours 6 O at 1.96–2.14 Å
Li ×1 at 0.5061 0.6489 0.8473; neighbours 6 O at 1.99–2.17 Å
Li ×1 at 0.9973 0.4981 0.0051; neighbours 6 O at 1.99–2.08 Å
Mn ×1 at 0.0020 0.0022 0.0031; neighbours 6 O at 1.87–1.94 Å
Mn ×1 at 0.0014 0.8265 0.6690; neighbours 6 O at 1.85–1.94 Å
Co ×1 at 0.9994 0.6654 0.3312; neighbours 6 O at 1.88–1.96 Å
Co ×1 at 0.9985 0.1706 0.3309; neighbours 6 O at 1.89–1.94 Å
Co ×1 at 0.9995 0.3334 0.6676; neighbours 6 O at 1.91–1.93 Å
O ×1 at 0.2278 0.1565 0.0894; neighbours 1 Mn at 1.87 Å, 1 Co at 1.91 Å, 4 Li at 1.99–2.12 Å
O ×1 at 0.2271 0.6835 0.0897; neighbours 1 Mn at 1.89 Å, 1 Co at 1.91 Å, 4 Li at 1.97–2.03 Å
O ×1 at 0.2200 0.8422 0.4226; neighbours 1 Mn at 1.92 Å, 2 Co at 1.94–1.96 Å, 3 Li at 2.06–2.12 Å
O ×1 at 0.2140 0.3403 0.4199; neighbours 3 Co at 1.90–1.92 Å, 3 Li at 2.05–2.13 Å
O ×1 at 0.2298 0.5106 0.7370; neighbours 1 Mn at 1.85 Å, 1 Co at 1.91 Å, 4 Li at 2.00–2.11 Å
O ×1 at 0.2224 0.0041 0.7536; neighbours 1 Co at 1.93 Å, 2 Mn at 1.93 Å, 3 Li at 2.12–2.17 Å
O ×1 at 0.7708 0.4940 0.2606; neighbours 2 Co at 1.88 Å, 4 Li at 1.95–2.10 Å
O ×1 at 0.7789 0.9944 0.2444; neighbours 1 Mn at 1.89 Å, 2 Co at 1.93 Å, 3 Li at 2.06–2.15 Å
O ×1 at 0.7815 0.1571 0.5788; neighbours 2 Co at 1.92 Å, 1 Mn at 1.94 Å, 3 Li at 2.09–2.14 Å
O ×1 at 0.7810 0.6612 0.5818; neighbours 1 Mn at 1.89 Å, 2 Co at 1.92–1.94 Å, 3 Li at 2.11–2.15 Å
O ×1 at 0.7749 0.8424 0.9044; neighbours 2 Mn at 1.87–1.94 Å, 4 Li at 2.02–2.11 Å
O ×1 at 0.7732 0.3161 0.9103; neighbours 1 Mn at 1.90 Å, 1 Co at 1.91 Å, 4 Li at 1.96–2.06 Å
Volume 191.5 Å³ per formula unit, formation energy -1.962 eV/atom